# Crystal structures (calculated, ±0.07 eV per atom)

Na7MgY3Si3S3O24
Space group P1 (No. 1), 123 atoms in the conventional cell
Cell: a = 8.997 Å, b = 9.081 Å, c = 21.755 Å, α = 89.30 °, β = 89.22 °, γ = 61.65 °
Na: neighbours 5 to 8 O at 2.19–3.04 Å
Y: neighbours 7 to 8 O at 2.13–2.67 Å
Mg: neighbours 4 to 6 O at 1.93–2.31 Å
Si: neighbours 4 O at 1.60–1.66 Å
S: neighbours 4 O at 1.44–1.49 Å
O: neighbours 0 to 1 S at 1.44–1.49 Å, 0 to 1 Mg at 1.93–2.31 Å, 0 to 3 Na at 2.19–3.04 Å, 0 to 1 Si at 1.60–1.66 Å, 0 to 2 Y at 2.13–2.67 Å
Volume 521.3 Å³ per formula unit, formation energy -110.20 eV per formula unit

KTbMo2O8
Space group C2/c (No. 15), 48 atoms in the conventional cell
Cell: a = 10.576 Å, b = 10.254 Å, c = 7.703 Å, β = 131.16 °
K ×4; neighbours 12 O at 2.73–3.21 Å
Tb ×4; neighbours 8 O at 2.27–2.58 Å
Mo ×8; neighbours 6 O at 1.74–2.48 Å
O ×8; neighbours 2 Mo at 1.74–2.48 Å, 2 K at 2.73 Å
O ×8; neighbours 1 Mo at 1.82 Å, 2 Tb at 2.37–2.58 Å, 1 K at 3.19 Å
O ×8; neighbours 2 Mo at 1.94–2.10 Å, 1 Tb at 2.27 Å, 1 K at 3.09 Å
O ×8; neighbours 1 Mo at 1.77 Å, 1 Tb at 2.31 Å, 2 K at 2.99–3.21 Å
Volume 157.2 Å³ per formula unit, formation energy -30.72 eV per formula unit

MgFe2Mo2Cl2O8
Space group C2/m (No. 12), 30 atoms in the conventional cell
Cell: a = 9.899 Å, b = 9.818 Å, c = 5.056 Å, β = 91.11 °
Mg ×2; neighbours 4 O at 2.05 Å, 2 Cl at 2.50 Å
Fe ×4; neighbours 4 O at 2.01–2.14 Å, 2 Cl at 2.52–2.56 Å
Mo ×4; neighbours 4 O at 1.74–1.79 Å
Cl ×4; neighbours 1 Mg at 2.50 Å, 2 Fe at 2.52–2.56 Å
O ×8; neighbours 1 Mo at 1.74 Å, 1 Fe at 2.01 Å
O ×8; neighbours 1 Mo at 1.79 Å, 1 Mg at 2.05 Å, 1 Fe at 2.14 Å
Volume 245.6 Å³ per formula unit, formation energy -28.97 eV per formula unit

H18Ge7O23
Space group P1 (No. 1), 48 atoms in the conventional cell
Cell: a = 7.636 Å, b = 7.701 Å, c = 7.759 Å, α = 90.78 °, β = 90.24 °, γ = 91.65 °
Ge ×1; neighbours 6 O at 1.79–1.97 Å
Ge ×1; neighbours 6 O at 1.81–1.97 Å
Ge ×1; neighbours 6 O at 1.81–2.06 Å
Ge ×1; neighbours 6 O at 1.79–2.15 Å
Ge ×1; neighbours 4 O at 1.71–1.80 Å
Ge ×1; neighbours 4 O at 1.73 Å
Ge ×1; neighbours 4 O at 1.71–1.81 Å
H ×1; neighbours 1 O at 1.00 Å
H ×1; neighbours 1 O at 0.98 Å
H ×1; neighbours 1 O at 0.98 Å
H ×1; neighbours 1 O at 0.98 Å
H ×1; neighbours 1 O at 0.97 Å
H ×1; neighbours 1 O at 1.00 Å
H ×1; neighbours 1 O at 1.02 Å
H ×1; neighbours 1 O at 1.00 Å
H ×1; neighbours 1 O at 0.98 Å
H ×1; neighbours 1 O at 0.96 Å
H ×1; neighbours 1 O at 0.98 Å
H ×1; neighbours 1 O at 1.00 Å
H ×1; neighbours 1 O at 0.97 Å
H ×1; neighbours 1 O at 0.97 Å
H ×1; neighbours 1 O at 0.98 Å
H ×1; neighbours 1 O at 1.05 Å
H ×1; neighbours 1 O at 1.02 Å
H ×1; neighbours 1 O at 1.01 Å
O ×1; neighbours 3 Ge at 1.89–1.97 Å
O ×1; neighbours 3 Ge at 1.89–1.97 Å
O ×1; neighbours 3 Ge at 1.90–2.15 Å
O ×1; neighbours 3 Ge at 1.89–2.06 Å
O ×1; neighbours 1 H at 1.00 Å, 2 Ge at 1.80–1.94 Å
O ×1; neighbours 2 Ge at 1.73–1.79 Å
O ×1; neighbours 2 Ge at 1.74–1.85 Å
O ×1; neighbours 2 Ge at 1.73–1.82 Å
O ×1; neighbours 2 Ge at 1.74–1.81 Å
O ×1; neighbours 1 H at 1.00 Å, 2 Ge at 1.81–1.94 Å
O ×1; neighbours 2 Ge at 1.72–1.81 Å
O ×1; neighbours 2 Ge at 1.74–1.81 Å
O ×1; neighbours 2 Ge at 1.71–1.81 Å
O ×1; neighbours 2 Ge at 1.71–1.79 Å
O ×1; neighbours 2 Ge at 1.74–1.80 Å
O ×1; neighbours 2 Ge at 1.71–1.82 Å
O ×1; neighbours 2 H at 0.98 Å
O ×1; neighbours 2 H at 0.97 Å
O ×1; neighbours 3 H at 1.00–1.02 Å
O ×1; neighbours 2 H at 0.96–0.98 Å
O ×1; neighbours 2 H at 0.97 Å
O ×1; neighbours 2 H at 0.97 Å
O ×1; neighbours 3 H at 1.01–1.05 Å
Volume 456.0 Å³ per formula unit, formation energy -68.98 eV per formula unit

UIr2Ge2
Space group P4/nmm (No. 129), 10 atoms in the conventional cell
Cell: a = 4.163 Å, c = 10.064 Å
U ×2; neighbours 9 Ir at 3.17–3.79 Å, 9 Ge at 3.18–3.89 Å, 4 U at 4.16 Å
Ge ×2; neighbours 4 Ir at 2.45 Å, 4 U at 3.24 Å
Ge ×2; neighbours 5 Ir at 2.39–2.48 Å, 5 U at 3.18–3.89 Å
Ir ×2; neighbours 4 Ge at 2.48 Å, 4 Ir at 2.94 Å, 4 U at 3.29 Å
Ir ×2; neighbours 5 Ge at 2.39–2.45 Å, 5 U at 3.17–3.79 Å
Volume 87.2 Å³ per formula unit, formation energy -3.14 eV per formula unit
Same arrangement of atoms: NdPt2Si2, ThPt2Si2, CePd2Ga2, PrRh2As2

TmV2O2
Space group P1 (No. 1), 20 atoms in the conventional cell
Cell: a = 5.539 Å, b = 6.667 Å, c = 7.670 Å, α = 78.40 °, β = 74.46 °, γ = 80.60 °
Tm ×1; neighbours 4 O at 2.14–3.18 Å
Tm ×1; neighbours 4 O at 2.14–2.42 Å
Tm ×1; neighbours 6 O at 2.14–2.43 Å
Tm ×1; neighbours 5 O at 2.20–2.29 Å
V ×1; neighbours 4 O at 2.04–2.64 Å, 3 V at 2.41–2.80 Å
V ×1; neighbours 2 O at 2.03 Å, 4 V at 2.38–2.84 Å
V ×1; neighbours 2 O at 1.95–2.06 Å, 4 V at 2.41–2.73 Å
V ×1; neighbours 2 O at 1.95–2.00 Å, 5 V at 2.44–2.84 Å
V ×1; neighbours 4 O at 1.99–2.16 Å, 3 V at 2.38–2.84 Å
V ×1; neighbours 2 O at 2.01–2.32 Å, 3 V at 2.26–2.81 Å
V ×1; neighbours 3 O at 2.00–2.02 Å, 2 V at 2.44–2.68 Å
V ×1; neighbours 3 O at 1.93–2.08 Å, 2 V at 2.26–2.84 Å
O ×1; neighbours 3 V at 2.04–2.10 Å, 3 Tm at 2.33–3.03 Å
O ×1; neighbours 3 V at 2.03–2.09 Å, 2 Tm at 2.27–2.28 Å
O ×1; neighbours 3 V at 1.95–2.64 Å, 3 Tm at 2.14–3.18 Å
O ×1; neighbours 1 V at 2.02 Å, 3 Tm at 2.14–2.20 Å
O ×1; neighbours 2 V at 2.01–2.08 Å, 3 Tm at 2.20–2.33 Å
O ×1; neighbours 4 V at 2.04–2.32 Å, 2 Tm at 2.35–2.42 Å
O ×1; neighbours 2 V at 1.95–1.99 Å, 2 Tm at 2.20–2.43 Å
O ×1; neighbours 4 V at 1.93–2.06 Å, 1 Tm at 2.24 Å
Volume 66.4 Å³ per formula unit, formation energy -9.18 eV per formula unit